# Crystal structure (calculated, ±3 kJ/mol per atom)

### VSbO4
Space group I4_1md (No. 109), 24 atoms in the conventional cell
Cell: a = 6.487 Å, c = 6.180 Å
V ×4 at 0.5000 0.5000 0.4926; neighbours 6 O at 1.96–2.05 Å
Sb ×4 at 0.0000 0.0000 0.5064; neighbours 6 O at 1.95–2.00 Å
O ×8 at 0.0000 0.3020 0.9944; neighbours 1 Sb at 1.95 Å, 2 V at 1.96–2.00 Å
O ×8 at 0.0000 0.6924 0.5061; neighbours 2 Sb at 1.99 Å, 1 V at 2.05 Å
Volume 65.0 Å³ per formula unit, formation energy −1218 kJ/mol
Same arrangement of atoms: FeSbO4, RhTaO4, TiTaO4, LiFeF4